# Polymorphs of Mg6BiBO8 (computed, ±2 kcal/mol)

1) P1, 185.4 Å³ per formula unit, energy above the lowest 0.0 kcal/mol
   Mg: 5 to 6 O at 1.98–2.44 Å
   Bi: 2 O at 2.34 Å
   B: 3 O at 1.33–1.53 Å
   O: 0 to 1 B at 1.33–1.53 Å, 1 to 6 Mg at 1.98–2.44 Å, 0 to 1 Bi at 2.34 Å
2) Pm, 195.8 Å³ per formula unit, energy above the lowest 0.9 kcal/mol
   Mg: 5 O at 1.95–2.17 Å
   Bi: 3 O at 2.41–2.63 Å
   B: 3 O at 1.37–1.39 Å
   O: 0 to 1 B at 1.37–1.39 Å, 3 to 5 Mg at 1.95–2.17 Å, 0 to 2 Bi at 2.41–2.63 Å

* * *

# Polymorphs of Mg6BiCO8 (±7 meV/atom)

1) Cm, 186.7 Å³ per formula unit, relative energy 0 meV/atom
   Mg: 5 to 6 O at 2.01–2.38 Å
   Bi: 5 O at 2.35–2.90 Å
   C: 2 O at 1.33 Å
   O: 3 to 6 Mg at 2.01–2.38 Å, 0 to 2 Bi at 2.35–2.90 Å, 0 to 1 C at 1.33 Å

2) P4/mmm, 168.2 Å³ per formula unit, relative energy 276 meV/atom
   Mg: 6 O at 2.00–2.27 Å
   Bi: 6 O at 2.20–2.34 Å
   O: 2 to 6 Mg at 2.00–2.27 Å, 0 to 2 Bi at 2.20–2.34 Å

* * *

# Polymorphs of Mg6BiHfO8

a) Cm, 193.2 Å³ per formula unit, energy above the lowest 179 meV/atom; a = 5.878 Å, b = 5.856 Å, c = 11.231 Å, β = 91.9 °
   Hf: 6 O at 2.02–2.08 Å
   Mg: 5 to 6 O at 1.93–2.56 Å
   Bi: 2 O at 2.34 Å
   O: 0 to 2 Hf at 2.02–2.08 Å, 3 to 6 Mg at 1.93–2.56 Å, 0 to 1 Bi at 2.34 Å
b) Pm, 198.3 Å³ per formula unit, energy above the lowest 0 meV/atom; a = 4.046 Å, b = 4.168 Å, c = 11.886 Å, β = 98.5 °
   Hf: 5 O at 2.02–2.15 Å
   Mg: 5 to 6 O at 1.97–2.37 Å
   Bi: 2 O at 2.39–2.76 Å
   O: 1 to 6 Mg at 1.97–2.37 Å, 0 to 1 Bi at 2.39–2.76 Å, 0 to 2 Hf at 2.02–2.15 Å

* * *

# Polymorphs of Mg6BiSnO8 (±2 kcal/mol)

a) Pmm2, 193.0 Å³ per formula unit, relative energy 80.0 kcal/mol; a = 4.179 Å, b = 8.304 Å, c = 5.560 Å
   Mg: 5 O at 1.96–2.22 Å
   Sn: 5 O at 2.17–2.26 Å
   Bi: 5 O at 2.27–2.41 Å
   O: 3 to 5 Mg at 1.96–2.22 Å, 0 to 2 Sn at 2.17–2.26 Å, 0 to 2 Bi at 2.27–2.41 Å
b) Pm, 204.4 Å³ per formula unit, relative energy 0.0 kcal/mol; a = 4.072 Å, b = 4.121 Å, c = 12.182 Å, β = 90.5 °
   Mg: 5 to 6 O at 2.00–2.38 Å
   Sn: 3 O at 2.20–2.37 Å
   Bi: 5 O at 2.07–2.76 Å
   O: 0 to 6 Mg at 2.00–2.38 Å, 0 to 2 Bi at 2.07–2.76 Å, 0 to 2 Sn at 2.20–2.37 Å